# Relaxed crystal structures (calculated, from a machine-learned potential, ±0.03 eV/atom)

### HgCr2S4
Space group P-1 (No. 2), 28 atoms in the conventional cell
Cell: a = 6.049 Å, b = 6.982 Å, c = 13.536 Å, α = 90.35 °, β = 100.62 °, γ = 90.06 °
Cr ×2 at 0.9965 0.7499 0.0014
Cr ×2 at 0.5053 0.7519 0.5061
Cr ×1 at 0.5000 0.0000 0.0000
Cr ×1 at 0.0000 0.5000 0.5000
Cr ×1 at 0.5000 0.5000 0.0000
Cr ×1 at 0.0000 0.0000 0.5000
Hg ×2 at 0.1941 0.7480 0.7692
Hg ×2 at 0.3712 0.7364 0.2705
S ×2 at 0.8728 0.0086 0.0981
S ×2 at 0.2896 0.5027 0.4011
S ×2 at 0.1272 0.5066 0.9013
S ×2 at 0.7107 0.0063 0.5997
S ×2 at 0.6243 0.7487 0.9021
S ×2 at 0.2013 0.7513 0.5955
S ×2 at 0.3720 0.7510 0.0958
S ×2 at 0.7894 0.7484 0.4040
Volume 140.5 Å³ per formula unit, formation energy −0.682 eV/atom

---

### CaCuRu2P4O14
Space group P-1 (No. 2), 22 atoms in the conventional cell
Cell: a = 4.779 Å, b = 6.934 Å, c = 7.882 Å, α = 91.43 °, β = 90.79 °, γ = 105.32 °
Ca ×1 at 0.0000 0.0000 0.5000
Cu ×1 at 0.5000 0.5000 0.0000
P ×2 at 0.8817 0.3149 0.2580
P ×2 at 0.5326 0.1086 0.7618
Ru ×1 at 0.0000 0.0000 0.0000
Ru ×1 at 0.5000 0.5000 0.5000
O ×2 at 0.5073 0.2290 0.6102
O ×2 at 0.0052 0.2826 0.0855
O ×2 at 0.6711 0.1008 0.3039
O ×2 at 0.7001 0.4621 0.2595
O ×2 at 0.8377 0.0763 0.7772
O ×2 at 0.0977 0.3317 0.4031
O ×2 at 0.5863 0.8360 0.0723
Volume 251.7 Å³ per formula unit, formation energy −2.072 eV/atom

---

### Cu2Hg2SF6
Space group P-1 (No. 2), 22 atoms in the conventional cell
Cell: a = 7.378 Å, b = 7.437 Å, c = 7.669 Å, α = 62.57 °, β = 61.85 °, γ = 61.44 °
Cu ×1 at 0.5000 0.0000 0.5000
Cu ×1 at 0.0000 0.5000 0.5000
Cu ×1 at 0.5000 0.5000 0.0000
Cu ×1 at 0.5000 0.5000 0.5000
Hg ×1 at 0.0000 0.5000 0.0000
Hg ×1 at 0.5000 0.0000 0.0000
Hg ×1 at 0.0000 0.0000 0.5000
Hg ×1 at 0.0000 0.0000 0.0000
S ×2 at 0.8791 0.8733 0.8626
F ×2 at 0.1925 0.5433 0.5793
F ×2 at 0.1938 0.5838 0.1516
F ×2 at 0.5773 0.1327 0.2107
F ×2 at 0.4162 0.8023 0.4577
F ×2 at 0.4377 0.4084 0.8441
F ×2 at 0.1536 0.2021 0.5549
Volume 155.2 Å³ per formula unit, formation energy −1.532 eV/atom


# Relaxed crystal structures (±0.05 eV per atom)

### NaCoSeO6F
Space group P-1 (No. 2), 20 atoms in the conventional cell
Cell: a = 5.212 Å, b = 6.253 Å, c = 7.751 Å, α = 89.91 °, β = 86.62 °, γ = 89.20 °
Na ×2 at 0.1080 0.7544 0.8458; neighbours 6 O at 2.27–2.82 Å, 1 F at 2.81 Å
Co ×1 at 0.5000 0.5000 0.5000; neighbours 2 F at 1.84 Å, 4 O at 1.89 Å
Co ×1 at 0.5000 0.0000 0.5000; neighbours 2 F at 1.84 Å, 4 O at 1.89 Å
Se ×2 at 0.5391 0.7501 0.1554; neighbours 4 O at 1.60–1.68 Å
O ×2 at 0.6303 0.5359 0.2696; neighbours 1 Se at 1.68 Å, 1 Co at 1.89 Å, 1 Na at 2.40 Å
O ×2 at 0.3677 0.0394 0.7300; neighbours 1 Se at 1.68 Å, 1 Co at 1.89 Å, 1 Na at 2.39 Å
O ×2 at 0.7072 0.7476 0.9756; neighbours 1 Se at 1.60 Å, 1 Na at 2.27 Å
O ×2 at 0.2342 0.7552 0.1335; neighbours 1 Se at 1.61 Å, 1 Na at 2.36 Å
O ×2 at 0.2148 0.1496 0.4172; neighbours 1 O at 1.30 Å, 1 Co at 1.89 Å, 1 Na at 2.78 Å
O ×2 at 0.7861 0.6429 0.5815; neighbours 1 O at 1.30 Å, 1 Co at 1.89 Å, 1 Na at 2.82 Å
F ×2 at 0.3128 0.7522 0.5017; neighbours 2 Co at 1.84 Å, 1 Na at 2.81 Å
Volume 126.1 Å³ per formula unit, formation energy -11.30 eV per formula unit

### V2O3F
Space group Pc (No. 7), 24 atoms in the conventional cell
Cell: a = 5.430 Å, b = 4.515 Å, c = 10.092 Å, β = 97.34 °
V ×2 at 0.7492 0.2581 0.7454; neighbours 4 O at 1.92–2.06 Å, 2 F at 1.98 Å
V ×2 at 0.4855 0.2367 0.0150; neighbours 5 O at 1.84–2.12 Å, 1 F at 2.07 Å, 1 V at 2.84 Å
V ×2 at 0.9806 0.2521 0.4838; neighbours 5 O at 1.76–2.06 Å, 1 F at 2.05 Å
V ×2 at 0.2512 0.7490 0.7506; neighbours 4 O at 1.95–1.97 Å, 2 F at 1.96 Å, 1 V at 2.84 Å
O ×2 at 0.7837 0.9545 0.4279; neighbours 3 V at 1.76–2.12 Å
O ×2 at 0.7281 0.4553 0.5697; neighbours 3 V at 1.94–1.97 Å
O ×2 at 0.5253 0.9450 0.6797; neighbours 3 V at 1.84–1.95 Å
O ×2 at 0.9783 0.4473 0.3239; neighbours 3 V at 1.84–1.95 Å
O ×2 at 0.2847 0.9573 0.9236; neighbours 3 V at 1.84–2.06 Å
O ×2 at 0.2293 0.4540 0.0788; neighbours 3 V at 1.88–2.04 Å
F ×2 at 0.0263 0.9395 0.1696; neighbours 3 V at 1.97–2.05 Å
F ×2 at 0.4778 0.4432 0.8318; neighbours 3 V at 1.96–2.07 Å
Volume 61.3 Å³ per formula unit, formation energy -15.80 eV per formula unit

### CuH10SO9
Space group P1 (No. 1), 42 atoms in the conventional cell
Cell: a = 7.078 Å, b = 7.878 Å, c = 10.960 Å, α = 107.56 °, β = 90.88 °, γ = 114.97 °
Cu ×1 at 0.0041 0.0073 0.0069; neighbours 2 O at 1.82–1.86 Å
Cu ×1 at 0.0222 0.0279 0.4925; neighbours 4 O at 1.84–1.98 Å
H ×1 at 0.8816 0.3992 0.6043; neighbours 1 S at 1.38 Å
H ×1 at 0.7774 0.4240 0.9181; neighbours 1 O at 0.98 Å
H ×1 at 0.3457 0.1197 0.9330; neighbours 1 O at 0.99 Å
H ×1 at 0.6853 0.8552 0.0863; neighbours 1 O at 0.97 Å
H ×1 at 0.2218 0.5878 0.8675; neighbours 1 O at 1.01 Å
H ×1 at 0.6321 0.4408 0.3938
H ×1 at 0.0935 0.7895 0.5895; neighbours 1 O at 0.99 Å
H ×1 at 0.5900 0.4976 0.4433
H ×1 at 0.1466 0.5592 0.1078; neighbours 1 O at 0.98 Å
H ×1 at 0.1658 0.9182 0.8271; neighbours 1 O at 1.01 Å
H ×1 at 0.1210 0.1173 0.7521; neighbours 1 O at 0.97 Å
H ×1 at 0.8100 0.1503 0.1825; neighbours 1 O at 1.05 Å
H ×1 at 0.9317 0.9371 0.2382; neighbours 1 O at 1.00 Å
H ×1 at 0.6686 0.2844 0.0836; neighbours 1 O at 0.97 Å
H ×1 at 0.3369 0.4849 0.6116
H ×1 at 0.0710 0.7072 0.4384; neighbours 1 O at 0.98 Å
H ×1 at 0.4352 0.5184 0.6569
H ×1 at 0.0190 0.2466 0.7227; neighbours 1 O at 0.98 Å
H ×1 at 0.0345 0.8040 0.2613; neighbours 1 O at 0.97 Å
H ×1 at 0.8678 0.1910 0.4041; neighbours 1 O at 0.96 Å
S ×1 at 0.8974 0.5354 0.7222; neighbours 1 H at 1.38 Å, 2 O at 1.53 Å
S ×1 at 0.0556 0.4557 0.2738; neighbours 2 O at 1.62–1.65 Å
O ×1 at 0.6056 0.2375 0.9929; neighbours 1 H at 0.97 Å, 1 O at 1.45 Å
O ×1 at 0.4821 0.9553 0.3434; neighbours 1 O at 1.21 Å
O ×1 at 0.1959 0.0520 0.8921; neighbours 2 H at 0.99–1.01 Å, 1 Cu at 1.86 Å
O ×1 at 0.0091 0.9174 0.3056; neighbours 2 H at 0.97–1.00 Å, 1 Cu at 1.95 Å
O ×1 at 0.0897 0.7183 0.7148; neighbours 1 S at 1.53 Å
O ×1 at 0.0680 0.5842 0.1778; neighbours 1 H at 0.98 Å, 1 S at 1.65 Å
O ×1 at 0.6636 0.4223 0.9681; neighbours 1 H at 0.98 Å, 1 O at 1.45 Å
O ×1 at 0.1017 0.8282 0.5112; neighbours 2 H at 0.98 Å, 1 Cu at 1.94 Å
O ×1 at 0.5571 0.9320 0.6622; neighbours 1 O at 1.21 Å
O ×1 at 0.5324 0.0803 0.6858; neighbours 1 O at 1.21 Å
O ×1 at 0.9756 0.4503 0.8112; neighbours 1 S at 1.55 Å
O ×1 at 0.8129 0.2868 0.2342; neighbours 1 H at 1.05 Å, 1 S at 1.62 Å
O ×1 at 0.9501 0.2240 0.4857; neighbours 1 H at 0.96 Å, 1 Cu at 1.84 Å
O ×1 at 0.3839 0.6595 0.0268; neighbours 1 O at 1.32 Å
O ×1 at 0.5115 0.8197 0.3536; neighbours 1 O at 1.21 Å
O ×1 at 0.0481 0.1324 0.6835; neighbours 2 H at 0.97 Å, 1 Cu at 1.98 Å
O ×1 at 0.8230 0.9671 0.1233; neighbours 1 H at 0.97 Å, 1 Cu at 1.82 Å
O ×1 at 0.3747 0.6740 0.9100; neighbours 1 H at 1.01 Å, 1 O at 1.32 Å
Volume 260.5 Å³ per formula unit, formation energy -13.49 eV per formula unit

### NiMn3N
Space group Pm-3m (No. 221), 5 atoms in the conventional cell
Cell: a = 3.890 Å
Mn ×3 at 0.0000 0.5000 0.5000; neighbours 2 N at 1.94 Å, 8 Mn at 2.75 Å, 4 Ni at 2.75 Å
Ni ×1 at 0.0000 0.0000 0.0000; neighbours 12 Mn at 2.75 Å
N ×1 at 0.5000 0.5000 0.5000; neighbours 6 Mn at 1.94 Å
Volume 58.8 Å³ per formula unit, formation energy -1.29 eV per formula unit
Same arrangement of atoms: Gd3AlC, AlFe3H

### K6PdSe20
Space group Pbcn (No. 60), 108 atoms in the conventional cell
Cell: a = 12.283 Å, b = 13.546 Å, c = 18.981 Å
K ×4 at 0.5000 0.4884 0.7500; neighbours 12 Se at 3.28–4.11 Å
K ×4 at 0.0000 0.3030 0.7500; neighbours 12 Se at 3.26–4.09 Å
K ×8 at 0.8472 0.7083 0.9967; neighbours 10 Se at 3.24–4.16 Å
K ×4 at 0.5000 0.5000 0.0000; neighbours 10 Se at 3.23–3.94 Å
K ×4 at 0.0000 0.6642 0.7500; neighbours 12 Se at 3.31–4.07 Å
Pd ×4 at 0.0000 0.5000 0.5000; neighbours 4 Se at 2.44–2.45 Å
Se ×8 at 0.7505 0.4486 0.8760; neighbours 2 Se at 2.33–2.40 Å, 3 K at 3.93–4.16 Å
Se ×8 at 0.6946 0.9879 0.1636; neighbours 2 Se at 2.36 Å, 3 K at 3.56–4.11 Å
Se ×8 at 0.7571 0.8619 0.7133; neighbours 2 Se at 2.35–2.37 Å, 3 K at 3.33–4.07 Å
Se ×8 at 0.1105 0.2008 0.6010; neighbours 2 Se at 2.34 Å, 4 K at 3.43–3.99 Å
Se ×8 at 0.0676 0.1487 0.8745; neighbours 1 Se at 2.34 Å, 4 K at 3.23–3.32 Å
Se ×8 at 0.8370 0.2362 0.1251; neighbours 2 Se at 2.35 Å, 2 K at 3.35–3.38 Å
Se ×8 at 0.4861 0.9823 0.8726; neighbours 1 Se at 2.36 Å, 1 Pd at 2.44 Å, 3 K at 3.37–3.97 Å
Se ×8 at 0.9853 0.8280 0.8790; neighbours 1 Se at 2.35 Å, 4 K at 3.24–3.31 Å
Se ×8 at 0.6960 0.0335 0.4931; neighbours 1 Se at 2.33 Å, 1 Pd at 2.45 Å, 3 K at 3.32–3.96 Å
Se ×8 at 0.2281 0.8895 0.1733; neighbours 2 Se at 2.34–2.40 Å, 4 K at 3.56–4.09 Å
Volume 789.5 Å³ per formula unit, formation energy -15.25 eV per formula unit

### Pb2B5ClO9
Space group Pnn2 (No. 34), 68 atoms in the conventional cell
Cell: a = 11.307 Å, b = 11.340 Å, c = 6.537 Å
B ×4 at 0.2709 0.4580 0.8111; neighbours 3 O at 1.34–1.37 Å
B ×4 at 0.8030 0.8181 0.3525; neighbours 4 O at 1.45–1.49 Å
B ×4 at 0.2201 0.7862 0.5371; neighbours 4 O at 1.44–1.50 Å
B ×4 at 0.8239 0.7291 0.7029; neighbours 4 O at 1.46–1.48 Å
B ×4 at 0.9998 0.7445 0.4793; neighbours 3 O at 1.36 Å
Pb ×4 at 0.7596 0.4783 0.3278; neighbours 7 O at 2.45–2.88 Å, 2 Cl at 2.96–3.05 Å
Pb ×4 at 0.5400 0.7462 0.5009; neighbours 7 O at 2.48–3.04 Å, 2 Cl at 2.95–3.01 Å
Cl ×2 at 0.0000 0.5000 0.1188; neighbours 4 Pb at 3.01–3.05 Å
Cl ×2 at 0.0000 0.0000 0.8747; neighbours 4 Pb at 2.95 Å
O ×4 at 0.8831 0.2731 0.4412; neighbours 2 B at 1.36–1.49 Å, 2 Pb at 2.81–3.02 Å
O ×4 at 0.2697 0.2729 0.2556; neighbours 2 B at 1.44–1.46 Å, 2 Pb at 2.69–2.88 Å
O ×4 at 0.1792 0.2399 0.9202; neighbours 2 B at 1.46 Å, 2 Pb at 2.54–2.70 Å
O ×4 at 0.2765 0.6767 0.0734; neighbours 2 B at 1.46 Å, 2 Pb at 2.45–2.85 Å
O ×4 at 0.0484 0.2879 0.6616; neighbours 2 B at 1.36–1.48 Å, 1 Pb at 2.48 Å
O ×4 at 0.5691 0.2895 0.8269; neighbours 2 B at 1.36–1.49 Å, 1 Pb at 2.50 Å
O ×4 at 0.7207 0.4289 0.7509; neighbours 2 B at 1.34–1.45 Å, 1 Pb at 2.86 Å
O ×4 at 0.2090 0.9168 0.5045; neighbours 2 B at 1.37–1.50 Å, 1 Pb at 2.49 Å
O ×4 at 0.7594 0.6204 0.6597; neighbours 2 B at 1.37–1.46 Å, 2 Pb at 2.70–3.04 Å
Volume 209.6 Å³ per formula unit, formation energy -40.29 eV per formula unit

### LiSr2InGe2
Space group Pnma (No. 62), 24 atoms in the conventional cell
Cell: a = 7.443 Å, b = 4.587 Å, c = 17.335 Å
Sr ×4 at 0.8428 0.2500 0.9398; neighbours 5 Ge at 3.19–3.30 Å, 3 Li at 3.35–3.47 Å, 3 In at 3.71 Å, 6 Sr at 3.80–4.59 Å
Sr ×4 at 0.9999 0.7500 0.2776; neighbours 5 Ge at 3.17–3.20 Å, 4 In at 3.38–3.58 Å, 2 Li at 3.53 Å, 6 Sr at 3.80–4.59 Å
Li ×4 at 0.4839 0.2500 0.0677; neighbours 4 Ge at 2.79–2.90 Å, 1 In at 2.99 Å, 5 Sr at 3.35–3.53 Å
In ×4 at 0.6676 0.7500 0.6540; neighbours 4 Ge at 2.87–2.91 Å, 1 Li at 2.99 Å, 7 Sr at 3.38–3.71 Å
Ge ×4 at 0.7229 0.7500 0.0665; neighbours 3 Li at 2.79–2.90 Å, 2 In at 2.87 Å, 4 Sr at 3.17–3.30 Å
Ge ×4 at 0.2875 0.7500 0.6863; neighbours 1 Li at 2.88 Å, 2 In at 2.88–2.91 Å, 6 Sr at 3.19 Å
Volume 148.0 Å³ per formula unit, formation energy -3.63 eV per formula unit

### SrC2
Space group P-1 (No. 2), 3 atoms in the conventional cell
Cell: a = 4.072 Å, b = 4.080 Å, c = 4.354 Å, α = 64.61 °, β = 62.60 °, γ = 89.93 °
Sr ×1 at 0.0000 0.0000 0.0000; neighbours 10 C at 2.76–3.01 Å, 12 Sr at 4.07–4.55 Å
C ×2 at 0.4057 0.3978 0.1844; neighbours 1 C at 1.26 Å, 5 Sr at 2.76–3.01 Å
Volume 56.2 Å³ per formula unit, formation energy -0.58 eV per formula unit